Crystal structure (computed, ±0.05 eV/atom)

Ho2C
Space group R-3m (No. 166), 9 atoms in the conventional cell
Cell: a = 3.544 Å, c = 17.945 Å
Ho ×6 at 0.0000 0.0000 0.7411
C ×3 at 0.0000 0.0000 0.0000
Volume 65.1 Å³ per formula unit, formation energy −0.423 eV/atom
Same arrangement of atoms: Tb2C, Sm2C, Lu2C, Yb2C

* * *

Crystal structures

Ho4C7
Space group P2_1/c (No. 14), 22 atoms in the conventional cell
Cell: a = 3.648 Å, b = 13.612 Å, c = 6.382 Å, β = 104.58 °
Ho ×4 at 0.6310 0.0557 0.7601
Ho ×4 at 0.9435 0.3381 0.8363
C ×2 at 0.0000 0.5000 0.0000
C ×4 at 0.5322 0.2159 0.5750
C ×4 at 0.6244 0.8039 0.9572
C ×4 at 0.7373 0.6033 0.4534
Volume 153.3 Å³ per formula unit, formation energy -0.428 eV/atom

Ho3C4
Space group P4/mnc (No. 128), 70 atoms in the conventional cell
Cell: a = 8.000 Å, c = 15.810 Å
Ho ×2 at 0.5000 0.5000 0.5000
Ho ×4 at 0.5000 0.5000 0.1878
Ho ×8 at 0.7004 0.9037 0.5000
Ho ×16 at 0.7891 0.6002 0.3529
C ×4 at 0.5000 0.5000 0.9590
C ×4 at 0.5000 0.5000 0.3424
C ×8 at 0.6050 0.1955 0.5000
C ×16 at 0.6940 0.9027 0.3276
C ×8 at 0.6496 0.8504 0.2500
Volume 101.2 Å³ per formula unit, formation energy -0.481 eV/atom

Ho7C2NI12
Space group P-1 (No. 2), 44 atoms in the conventional cell
Cell: a = 9.635 Å, b = 10.233 Å, c = 16.599 Å, α = 101.41 °, β = 92.82 °, γ = 112.77 °
Ho ×2 at 0.0512 0.7498 0.6905
Ho ×2 at 0.4394 0.0670 0.2351
Ho ×2 at 0.0196 0.9301 0.1803
Ho ×2 at 0.8552 0.0479 0.0201
Ho ×2 at 0.3692 0.3876 0.3573
Ho ×2 at 0.1623 0.0421 0.3875
Ho ×2 at 0.2202 0.2617 0.1507
C ×2 at 0.2580 0.1383 0.2664
C ×2 at 0.1348 0.1812 0.2849
I ×2 at 0.4562 0.5639 0.2308
I ×2 at 0.2055 0.3221 0.9695
I ×2 at 0.0658 0.2557 0.6962
I ×2 at 0.6774 0.3500 0.3382
I ×2 at 0.4765 0.1819 0.0746
I ×2 at 0.1598 0.5326 0.4140
I ×2 at 0.2294 0.7860 0.1084
I ×2 at 0.2916 0.0344 0.8122
I ×2 at 0.8881 0.1000 0.4511
I ×2 at 0.5903 0.0727 0.6238
I ×2 at 0.9542 0.3601 0.1490
I ×2 at 0.3762 0.3026 0.5214
N ×2 at 0.0593 0.0486 0.0845
Volume 732.5 Å³ per formula unit, formation energy -1.490 eV/atom